# Crystal structures of Zn3P2O8 (computed, from a machine-learned potential, ±2 kcal/mol)

a) P2_1/c, 150.0 Å³ per formula unit, relative energy 2.1 kcal/mol
   Zn: 4 to 5 O at 1.88–2.23 Å
   P: 4 O at 1.52–1.56 Å
   O: 1 P at 1.52–1.56 Å, 1 to 2 Zn at 1.88–2.23 Å
b) P2_1/c, 143.8 Å³ per formula unit, relative energy 1.9 kcal/mol
   Zn: 4 to 5 O at 1.99–2.12 Å
   P: 4 O at 1.53–1.55 Å
   O: 1 P at 1.53–1.55 Å, 1 to 2 Zn at 1.99–2.12 Å
c) P2_1/c, 157.8 Å³ per formula unit, relative energy 1.0 kcal/mol
   Zn: 5 to 6 O at 1.94–2.35 Å
   P: 4 O at 1.52–1.55 Å
   O: 1 P at 1.52–1.55 Å, 2 Zn at 1.94–2.35 Å
d) C2/c, 166.0 Å³ per formula unit, relative energy 0.0 kcal/mol
   Zn: 4 O at 1.89–2.00 Å
   P: 4 O at 1.51–1.56 Å
   O: 1 P at 1.51–1.56 Å, 1 to 2 Zn at 1.89–2.00 Å